Crystal structure (computed, ±0.05 eV/atom)

### LaH3P3O10
Space group P-1 (No. 2), 34 atoms in the conventional cell
Cell: a = 7.231 Å, b = 7.812 Å, c = 9.050 Å, α = 70.11 °, β = 75.99 °, γ = 77.58 °
La ×2 at 0.3373 0.4372 0.8665; neighbours 8 O at 2.41–2.66 Å
P ×2 at 0.0126 0.8725 0.8431; neighbours 1 H at 1.39 Å, 3 O at 1.49–1.65 Å
P ×2 at 0.8297 0.5411 0.7297; neighbours 1 H at 1.39 Å, 3 O at 1.51–1.58 Å
P ×2 at 0.5661 0.2056 0.5489; neighbours 3 O at 1.46–1.48 Å
H ×2 at 0.0086 0.9832 0.6866; neighbours 1 P at 1.39 Å
H ×2 at 0.8134 0.7166 0.6222; neighbours 1 P at 1.39 Å
H ×2 at 0.7124 0.1336 0.9558; neighbours 1 O at 0.98 Å
O ×2 at 0.8353 0.7839 0.9165; neighbours 1 P at 1.49 Å, 1 La at 2.41 Å
O ×2 at 0.2004 0.7512 0.8623; neighbours 1 P at 1.49 Å, 1 La at 2.43 Å
O ×2 at 0.9968 0.0443 0.9144; neighbours 1 O at 1.47 Å, 1 P at 1.65 Å
O ×2 at 0.6558 0.5260 0.8630; neighbours 1 P at 1.51 Å, 2 La at 2.53–2.57 Å
O ×2 at 0.0264 0.4827 0.7742; neighbours 1 P at 1.51 Å, 1 La at 2.50 Å
O ×2 at 0.8403 0.3964 0.6395; neighbours 1 P at 1.58 Å
O ×2 at 0.4567 0.2258 0.7046; neighbours 1 P at 1.48 Å, 1 La at 2.46 Å
O ×2 at 0.6980 0.0384 0.5377; neighbours 1 P at 1.46 Å
O ×2 at 0.4637 0.6357 0.5945; neighbours 1 P at 1.48 Å, 1 La at 2.49 Å
O ×2 at 0.5754 0.1460 0.0026; neighbours 1 H at 0.98 Å, 1 La at 2.66 Å
Volume 230.7 Å³ per formula unit, formation energy -1.753 eV/atom